Relaxed crystal structures (calculated, ±0.03 eV per atom)

### Li2V2P3O12
Space group P1 (No. 1), 76 atoms in the conventional cell
Cell: a = 8.475 Å, b = 8.574 Å, c = 11.939 Å, α = 90.06 °, β = 90.05 °, γ = 90.32 °
Li: neighbours 4 O at 1.86–2.07 Å
V: neighbours 6 O at 1.79–2.04 Å
P: neighbours 4 O at 1.49–1.56 Å
O: neighbours 1 P at 1.49–1.56 Å, 1 V at 1.79–2.04 Å, 0 to 1 Li at 1.86–2.07 Å
Volume 216.9 Å³ per formula unit, formation energy −49.26 eV per formula unit

### Li3V3P8O29
Space group P1 (No. 1), 86 atoms in the conventional cell
Cell: a = 9.475 Å, b = 9.529 Å, c = 14.337 Å, α = 83.41 °, β = 87.52 °, γ = 60.35 °
Li: neighbours 4 to 5 O at 1.83–2.34 Å
V: neighbours 6 O at 1.73–2.05 Å
P: neighbours 4 O at 1.45–1.62 Å
O: neighbours 1 to 2 P at 1.45–1.62 Å, 0 to 2 Li at 1.83–2.34 Å, 0 to 1 V at 1.73–2.05 Å
Volume 558.7 Å³ per formula unit, formation energy −101.23 eV per formula unit

### Li4V3P8O29
Space group Cc (No. 9), 176 atoms in the conventional cell
Cell: a = 16.603 Å, b = 9.583 Å, c = 13.855 Å, β = 92.18 °
Li ×4 at 0.8851 0.1999 0.5567
Li ×4 at 0.6599 0.4386 0.0659
Li ×4 at 0.8450 0.9248 0.4381
Li ×4 at 0.5518 0.7727 0.4373
V ×4 at 0.7825 0.7900 0.2432
V ×4 at 0.7112 0.7192 0.7602
V ×4 at 0.9934 0.4408 0.2480
P ×4 at 0.9615 0.2563 0.8372
P ×4 at 0.8865 0.2050 0.3391
P ×4 at 0.8256 0.5067 0.1266
P ×4 at 0.8359 0.9184 0.6533
P ×4 at 0.6658 0.4209 0.8475
P ×4 at 0.6075 0.7023 0.1663
P ×4 at 0.6707 0.9955 0.3761
P ×4 at 0.5420 0.7735 0.6537
O ×4 at 0.5004 0.7500 0.5586
O ×4 at 0.9598 0.3022 0.3417
O ×4 at 0.8680 0.1346 0.0636
O ×4 at 0.8745 0.2029 0.8332
O ×4 at 0.9579 0.4194 0.8206
O ×4 at 0.9048 0.4306 0.1791
O ×4 at 0.8365 0.3410 0.6632
O ×4 at 0.8094 0.2935 0.3239
O ×4 at 0.8312 0.4985 0.0215
O ×4 at 0.7453 0.3576 0.8236
O ×4 at 0.7533 0.4351 0.1697
O ×4 at 0.8955 0.8849 0.7448
O ×4 at 0.8829 0.8829 0.9268
O ×4 at 0.8293 0.9220 0.1555
O ×4 at 0.6712 0.4184 0.3342
O ×4 at 0.6075 0.3952 0.5858
O ×4 at 0.7558 0.8512 0.6814
O ×4 at 0.7463 0.9369 0.3302
O ×4 at 0.6877 0.7875 0.1779
O ×4 at 0.6326 0.6223 0.4407
O ×4 at 0.6003 0.6224 0.2666
O ×4 at 0.6255 0.7061 0.6612
O ×4 at 0.6659 0.8462 0.8262
O ×4 at 0.6792 0.9875 0.9810
O ×4 at 0.5941 0.9221 0.3376
O ×4 at 0.5376 0.8053 0.1699
O ×4 at 0.9919 0.2032 0.7343
O ×4 at 0.5131 0.7119 0.9179
O ×4 at 0.5495 0.9295 0.6791
Volume 550.7 Å³ per formula unit, formation energy −105.72 eV per formula unit

### Li5V3P8O29
Space group P1 (No. 1), 90 atoms in the conventional cell
Cell: a = 9.554 Å, b = 9.578 Å, c = 13.812 Å, α = 87.61 °, β = 88.56 °, γ = 60.20 °
Li: neighbours 4 to 5 O at 1.84–2.33 Å
V: neighbours 6 O at 1.74–2.04 Å
P: neighbours 4 O at 1.46–1.63 Å
O: neighbours 1 to 2 P at 1.46–1.63 Å, 0 to 2 Li at 1.84–2.33 Å, 0 to 1 V at 1.74–2.04 Å
Volume 547.9 Å³ per formula unit, formation energy −111.47 eV per formula unit

### Li4V3P8O29
Space group Cc (No. 9), 176 atoms in the conventional cell
Cell: a = 16.617 Å, b = 9.486 Å, c = 14.272 Å, β = 90.18 °
Li ×4 at 0.3806 0.6855 0.5375
Li ×4 at 0.1622 0.9633 0.0572
Li ×4 at 0.0953 0.2584 0.9882
Li ×4 at 0.4809 0.4978 0.9869
V ×4 at 0.2829 0.3089 0.2761
V ×4 at 0.2226 0.1939 0.7277
V ×4 at 0.0022 0.4656 0.2481
P ×4 at 0.4631 0.7315 0.8417
P ×4 at 0.3919 0.7177 0.3266
P ×4 at 0.3351 0.0453 0.1378
P ×4 at 0.3480 0.4279 0.6528
P ×4 at 0.1563 0.9124 0.8470
P ×4 at 0.1137 0.2308 0.1773
P ×4 at 0.1648 0.5507 0.3593
P ×4 at 0.0397 0.2266 0.6563
O ×4 at 0.4910 0.6704 0.5783
O ×4 at 0.4603 0.8312 0.3212
O ×4 at 0.3882 0.5798 0.0618
O ×4 at 0.3750 0.6749 0.8433
O ×4 at 0.4595 0.8900 0.8263
O ×4 at 0.4080 0.9638 0.1761
O ×4 at 0.3163 0.8463 0.7215
O ×4 at 0.3127 0.7925 0.3152
O ×4 at 0.3471 0.1281 0.0518
O ×4 at 0.2202 0.7948 0.8588
O ×4 at 0.2644 0.9430 0.1333
O ×4 at 0.4062 0.3737 0.7344
O ×4 at 0.4040 0.3702 0.9107
O ×4 at 0.3282 0.4179 0.1773
O ×4 at 0.1948 0.9615 0.2992
O ×4 at 0.1162 0.8633 0.5942
O ×4 at 0.2703 0.3374 0.6630
O ×4 at 0.2429 0.4716 0.3331
O ×4 at 0.1906 0.3119 0.1947
O ×4 at 0.1150 0.0568 0.4358
O ×4 at 0.0936 0.1465 0.2712
O ×4 at 0.1271 0.1746 0.6502
O ×4 at 0.1607 0.3118 0.8037
O ×4 at 0.1519 0.4265 0.9604
O ×4 at 0.0934 0.4611 0.3154
O ×4 at 0.0434 0.3349 0.1644
O ×4 at 0.0034 0.1630 0.7522
O ×4 at 0.0063 0.1840 0.9264
O ×4 at 0.0392 0.3864 0.6703
Volume 562.4 Å³ per formula unit, formation energy −106.70 eV per formula unit

### Li5V3P8O29
Space group P1 (No. 1), 90 atoms in the conventional cell
Cell: a = 9.495 Å, b = 9.541 Å, c = 13.913 Å, α = 86.76 °, β = 87.63 °, γ = 60.45 °
Li: neighbours 4 to 5 O at 1.87–2.37 Å
V: neighbours 6 O at 1.77–2.01 Å
P: neighbours 4 O at 1.46–1.61 Å
O: neighbours 1 to 2 P at 1.46–1.61 Å, 0 to 3 Li at 1.87–2.37 Å, 0 to 1 V at 1.77–2.01 Å
Volume 547.3 Å³ per formula unit, formation energy −111.60 eV per formula unit

---

Relaxed crystal structures (±3 kJ/mol per atom)

### Li3W5P7O29
Space group P1 (No. 1), 88 atoms in the conventional cell
Cell: a = 6.419 Å, b = 10.598 Å, c = 18.581 Å, α = 91.41 °, β = 95.23 °, γ = 107.31 °
Li: neighbours 3 to 4 O at 1.85–2.43 Å
P: neighbours 4 O at 1.49–1.61 Å
W: neighbours 6 O at 1.83–2.22 Å
O: neighbours 0 to 2 P at 1.49–1.61 Å, 0 to 2 Li at 1.85–2.43 Å, 0 to 2 W at 1.83–2.22 Å
Volume 600.0 Å³ per formula unit, formation energy -9459 kJ/mol

### LiW2P3O13
Space group P2_1 (No. 4), 76 atoms in the conventional cell
Cell: a = 6.354 Å, b = 19.285 Å, c = 9.630 Å, β = 108.28 °
Li ×2; neighbours 4 O at 1.97–2.11 Å
Li ×2; neighbours 3 O at 1.95–2.04 Å
P ×2; neighbours 4 O at 1.51–1.54 Å
P ×2; neighbours 4 O at 1.51–1.60 Å
P ×2; neighbours 4 O at 1.50–1.60 Å
P ×2; neighbours 4 O at 1.50–1.58 Å
P ×2; neighbours 4 O at 1.51–1.54 Å
P ×2; neighbours 4 O at 1.50–1.60 Å
W ×2; neighbours 6 O at 1.70–2.17 Å
W ×2; neighbours 6 O at 1.71–2.12 Å
W ×2; neighbours 6 O at 1.69–2.24 Å
W ×2; neighbours 6 O at 1.70–2.12 Å
O ×2; neighbours 1 P at 1.52 Å, 1 W at 2.01 Å
O ×2; neighbours 1 P at 1.52 Å, 1 Li at 2.02 Å, 1 W at 2.24 Å
O ×2; neighbours 1 P at 1.54 Å, 1 W at 1.98 Å
O ×2; neighbours 1 P at 1.51 Å, 1 W at 1.95 Å
O ×2; neighbours 2 P at 1.60 Å
O ×2; neighbours 1 P at 1.54 Å, 1 Li at 2.04 Å, 1 W at 2.04 Å
O ×2; neighbours 1 P at 1.51 Å, 1 W at 2.03 Å
O ×2; neighbours 1 W at 1.70 Å, 1 Li at 1.97 Å
O ×2; neighbours 1 P at 1.50 Å, 1 W at 2.00 Å
O ×2; neighbours 1 W at 1.71 Å, 1 Li at 2.09 Å
O ×2; neighbours 1 P at 1.51 Å, 1 W at 2.03 Å
O ×2; neighbours 1 P at 1.50 Å, 1 W at 2.17 Å
O ×2; neighbours 1 P at 1.51 Å, 1 W at 2.00 Å
O ×2; neighbours 1 P at 1.51 Å, 1 W at 2.00 Å
O ×2; neighbours 1 P at 1.54 Å, 1 Li at 1.95 Å, 1 W at 2.07 Å
O ×2; neighbours 1 P at 1.50 Å, 1 W at 2.12 Å
O ×2; neighbours 1 W at 1.69 Å, 1 Li at 2.04 Å
O ×2; neighbours 1 P at 1.53 Å, 1 W at 1.97 Å
O ×2; neighbours 1 P at 1.50 Å, 1 W at 2.02 Å
O ×2; neighbours 1 P at 1.50 Å, 1 W at 2.12 Å
O ×2; neighbours 1 P at 1.51 Å, 1 W at 1.97 Å
O ×2; neighbours 1 P at 1.51 Å, 1 W at 2.02 Å
O ×2; neighbours 1 W at 1.70 Å, 1 Li at 2.11 Å
O ×2; neighbours 1 P at 1.51 Å, 1 W at 2.03 Å
O ×2; neighbours 2 P at 1.58–1.60 Å
O ×2; neighbours 1 P at 1.53 Å, 1 W at 2.00 Å
Volume 280.1 Å³ per formula unit, formation energy -4243 kJ/mol

### Li3W2P3O12
Space group R-3 (No. 148), 120 atoms in the conventional cell
Cell: a = 8.476 Å, c = 22.911 Å
Li ×18; neighbours 4 O at 1.91–2.08 Å
P ×18; neighbours 4 O at 1.49–1.57 Å
W ×6; neighbours 6 O at 2.11–2.13 Å
W ×6; neighbours 6 O at 2.06–2.14 Å
O ×18; neighbours 1 P at 1.57 Å, 2 Li at 1.97–2.08 Å, 1 W at 2.13 Å
O ×18; neighbours 1 P at 1.54 Å, 1 Li at 1.94 Å, 1 W at 2.11 Å
O ×18; neighbours 1 P at 1.54 Å, 1 Li at 1.91 Å, 1 W at 2.14 Å
O ×18; neighbours 1 P at 1.49 Å, 1 W at 2.06 Å
Volume 237.6 Å³ per formula unit, formation energy -4351 kJ/mol
Same arrangement of atoms: Li3Mo2P3O12, Li3Co2P3O12, Li3In2P3O12, Li3Cr2P3O12